# Crystal structure (computed, from a machine-learned potential, ±0.03 eV per atom)

KSrPrNbO6
Space group P4_2nm (No. 102), 40 atoms in the conventional cell
Cell: a = 8.316 Å, c = 8.238 Å
K ×4 at 0.0000 0.5000 0.5000
Sr ×2 at 0.0000 0.0000 0.9649
Sr ×2 at 0.5000 0.5000 0.9995
Pr ×4 at 0.7522 0.7522 0.2447
Nb ×4 at 0.2530 0.2530 0.7464
O ×8 at 0.7398 0.4881 0.2211
O ×8 at 0.7455 0.5145 0.7901
O ×4 at 0.7856 0.7856 0.9888
O ×4 at 0.2164 0.7836 0.0156
Volume 142.4 Å³ per formula unit, formation energy -29.97 eV per formula unit